## Relaxed crystal structures (calculated, ±0.05 eV/atom)

SrB2F8
Space group Pbca (No. 61), 88 atoms in the conventional cell
Cell: a = 9.145 Å, b = 13.704 Å, c = 9.568 Å
Sr ×8 at 0.2794 0.1041 0.9646; neighbours 8 F at 2.47–2.52 Å
B ×8 at 0.0060 0.5609 0.2766; neighbours 4 F at 1.39 Å
B ×8 at 0.8173 0.8443 0.3982; neighbours 4 F at 1.39 Å
F ×8 at 0.1061 0.8826 0.7028; neighbours 1 B at 1.39 Å, 1 Sr at 2.52 Å
F ×8 at 0.9091 0.9817 0.6810; neighbours 1 B at 1.40 Å, 1 Sr at 2.48 Å
F ×8 at 0.5316 0.3386 0.4174; neighbours 1 B at 1.40 Å, 1 Sr at 2.48 Å
F ×8 at 0.9219 0.9872 0.1504; neighbours 1 B at 1.39 Å, 1 Sr at 2.48 Å
F ×8 at 0.2520 0.2810 0.0093; neighbours 1 B at 1.39 Å, 1 Sr at 2.47 Å
F ×8 at 0.7291 0.4398 0.4228; neighbours 1 B at 1.40 Å, 1 Sr at 2.50 Å
F ×8 at 0.2182 0.3184 0.2384; neighbours 1 B at 1.39 Å, 1 Sr at 2.47 Å
F ×8 at 0.0716 0.1187 0.1297; neighbours 1 B at 1.39 Å, 1 Sr at 2.48 Å
Volume 149.9 Å³ per formula unit, formation energy −3.511 eV/atom

Tl2TiBF6
Space group Cm (No. 8), 20 atoms in the conventional cell
Cell: a = 12.793 Å, b = 4.075 Å, c = 6.952 Å, β = 111.50 °
Ti ×2 at 0.9003 0.0000 0.0530; neighbours 6 F at 1.88–2.04 Å
Tl ×2 at 0.1439 0.0000 0.7828; neighbours 3 F at 2.53–2.76 Å
Tl ×2 at 0.1469 0.5000 0.3140; neighbours 4 F at 2.53–2.96 Å
B ×2 at 0.9459 0.5000 0.5962; neighbours 1 F at 1.26 Å
F ×2 at 0.9038 0.5000 0.0585; neighbours 2 Ti at 2.04 Å, 1 Tl at 2.96 Å
F ×2 at 0.3407 0.5000 0.7626; neighbours 1 Ti at 1.88 Å
F ×2 at 0.3456 0.0000 0.4697; neighbours 1 B at 1.26 Å
F ×2 at 0.9683 0.0000 0.3463; neighbours 1 Ti at 1.90 Å
F ×2 at 0.2443 0.5000 0.0554; neighbours 1 Ti at 2.00 Å, 3 Tl at 2.53–2.76 Å
F ×2 at 0.0604 0.0000 0.0614; neighbours 1 Ti at 2.03 Å, 3 Tl at 2.53–2.65 Å
Volume 168.6 Å³ per formula unit, formation energy −2.275 eV/atom

TlBF4
Space group Pnma (No. 62), 24 atoms in the conventional cell
Cell: a = 9.101 Å, b = 5.554 Å, c = 7.266 Å
Tl ×4 at 0.1853 0.2500 0.3364; neighbours 8 F at 2.89–3.02 Å
B ×4 at 0.5622 0.2500 0.6923; neighbours 4 F at 1.39–1.41 Å
F ×8 at 0.9232 0.5450 0.3042; neighbours 1 B at 1.41 Å, 3 Tl at 2.90–3.02 Å
F ×4 at 0.6742 0.2500 0.5613; neighbours 1 B at 1.39 Å, 1 Tl at 2.89 Å
F ×4 at 0.4251 0.2500 0.6093; neighbours 1 B at 1.39 Å, 1 Tl at 2.95 Å
Volume 91.8 Å³ per formula unit, formation energy −2.793 eV/atom

FeB2
Space group P6/mmm (No. 191), 3 atoms in the conventional cell
Cell: a = 2.969 Å, c = 2.985 Å
Fe ×1 at 0.0000 0.0000 0.0000; neighbours 12 B at 2.27 Å, 8 Fe at 2.97–2.99 Å
B ×2 at 0.6667 0.3333 0.5000; neighbours 3 B at 1.71 Å, 6 Fe at 2.27 Å
Volume 22.8 Å³ per formula unit, formation energy 0.010 eV/atom

Fe2B
Space group P4/mmm (No. 123), 3 atoms in the conventional cell
Cell: a = 3.492 Å, c = 2.509 Å
Fe ×2 at 0.5000 0.0000 0.0000; neighbours 4 B at 2.15 Å, 18 Fe at 2.47–3.52 Å
B ×1 at 0.0000 0.0000 0.5000; neighbours 8 Fe at 2.15 Å
Volume 30.6 Å³ per formula unit, formation energy 0.165 eV/atom

Fe23B6
Space group Fm-3m (No. 225), 116 atoms in the conventional cell
Cell: a = 10.600 Å
Fe ×4 at 0.5000 0.5000 0.0000; neighbours 12 Fe at 2.57 Å
Fe ×8 at 0.2500 0.7500 0.7500; neighbours 16 Fe at 2.43–2.90 Å
Fe ×48 at 0.1713 0.5000 0.6713; neighbours 2 B at 2.12 Å, 12 Fe at 2.36–2.90 Å
Fe ×32 at 0.3821 0.8821 0.8821; neighbours 3 B at 2.10 Å, 13 Fe at 2.43–3.53 Å
B ×24 at 0.5000 0.7748 0.0000; neighbours 8 Fe at 2.10–2.12 Å
Volume 297.8 Å³ per formula unit, formation energy −0.105 eV/atom


### Fe3B
Space group P6_322 (No. 182), 8 atoms in the conventional cell
Cell: a = 4.718 Å, c = 4.434 Å
Fe ×6 at 0.3052 0.0000 0.5000
B ×2 at 0.6667 0.3333 0.7500
Volume 42.7 Å³ per formula unit, formation energy 0.123 eV/atom
Same arrangement of atoms: Fe3C, Tc3C

### FeB
Space group P4_2/ncm (No. 138), 16 atoms in the conventional cell, origin choice 2
Cell: a = 6.719 Å, c = 3.908 Å
Fe ×8 at 0.1219 0.1219 0.8720
B ×8 at 0.0708 0.0708 0.3672
Volume 22.1 Å³ per formula unit, formation energy 0.143 eV/atom
Same arrangement of atoms: MnB

### FeB2
Space group Pnma (No. 62), 12 atoms in the conventional cell
Cell: a = 4.819 Å, b = 4.805 Å, c = 3.745 Å
Fe ×4 at 0.9801 0.7500 0.8763
B ×8 at 0.1595 0.0702 0.6066
Volume 21.7 Å³ per formula unit, formation energy −0.174 eV/atom